# Mixtures of solids and their lowest-energy products at 0 K (computed)

FeBr2 + AsBr3: no products of lower energy found
MgSe + Fe: no products of lower energy found
3 GeTe + 2 Cr → 3 Ge + Cr2Te3   -133 ± 30 kJ/mol
EuTe + Ho2Te3: no products of lower energy found
SrSe + Rh2Se3: no products of lower energy found
Cr2Te3 + Pr2Te3: no products of lower energy found
LiBr + Al: no products of lower energy found
8 Cr2Te3 + 3 Cu → 4 Cr3Te4 + Cr4Cu3Te8   -11 ± 150 kJ/mol